## Relaxed crystal structures (calculated, from a machine-learned potential, ±0.7 kcal/mol per atom)

### LiAgC2O4
Space group P2_1 (No. 4), 16 atoms in the conventional cell
Cell: a = 3.360 Å, b = 4.856 Å, c = 10.364 Å, β = 92.64 °
Li ×2 at 0.1950 0.4183 0.9044
Ag ×2 at 0.9060 0.5468 0.5816
C ×2 at 0.3313 0.4441 0.1687
C ×2 at 0.5511 0.5621 0.2918
O ×2 at 0.8348 0.7163 0.8221
O ×2 at 0.4844 0.9409 0.6020
O ×2 at 0.6598 0.0963 0.9293
O ×2 at 0.2487 0.2752 0.7248
Volume 84.5 Å³ per formula unit, formation energy -245 kcal/mol

### Ag2MgC2O6
Space group P1 (No. 1), 11 atoms in the conventional cell
Cell: a = 5.142 Å, b = 5.288 Å, c = 6.226 Å, α = 79.79 °, β = 66.69 °, γ = 61.45 °
Mg ×1 at 0.0858 0.7132 0.7450
Ag ×1 at 0.2632 0.0666 0.9845
Ag ×1 at 0.6511 0.1147 0.4063
C ×1 at 0.7543 0.3856 0.7535
C ×1 at 0.1552 0.5714 0.2361
O ×1 at 0.7408 0.5949 0.8401
O ×1 at 0.0252 0.7240 0.0888
O ×1 at 0.1199 0.7007 0.4098
O ×1 at 0.5400 0.4287 0.6749
O ×1 at 0.9825 0.1315 0.7431
O ×1 at 0.3174 0.2981 0.2116
Volume 136.6 Å³ per formula unit, formation energy -373 kcal/mol

---

## Relaxed crystal structures (±1.2 kcal/mol per atom)

AgC2N3
Space group P1 (No. 1), 18 atoms in the conventional cell
Cell: a = 5.453 Å, b = 5.489 Å, c = 8.706 Å, α = 90.34 °, β = 90.06 °, γ = 119.66 °
Ag ×1; neighbours 3 N at 2.18–2.81 Å, 2 C at 2.29–2.33 Å
Ag ×1; neighbours 2 N at 2.19–2.48 Å, 2 C at 2.30–2.33 Å
Ag ×1; neighbours 2 N at 2.19–2.48 Å, 2 C at 2.31 Å
C ×1; neighbours 1 C at 1.24 Å, 1 N at 1.35 Å, 1 Ag at 2.33 Å
C ×1; neighbours 1 C at 1.24 Å, 1 N at 1.37 Å, 1 Ag at 2.31 Å
C ×1; neighbours 1 C at 1.24 Å, 1 N at 1.35 Å, 1 Ag at 2.33 Å
C ×1; neighbours 1 C at 1.24 Å, 1 N at 1.37 Å, 1 Ag at 2.29 Å
C ×1; neighbours 1 C at 1.24 Å, 1 N at 1.37 Å, 1 Ag at 2.30 Å
C ×1; neighbours 1 C at 1.24 Å, 1 N at 1.35 Å, 1 Ag at 2.32 Å
N ×1; neighbours 1 N at 1.30 Å, 1 C at 1.37 Å, 1 Ag at 2.48 Å
N ×1; neighbours 2 N at 1.30–1.35 Å, 1 Ag at 2.81 Å
N ×1; neighbours 1 C at 1.35 Å, 1 N at 1.35 Å, 1 Ag at 2.19 Å
N ×1; neighbours 2 N at 1.30–1.34 Å
N ×1; neighbours 2 N at 1.30–1.35 Å
N ×1; neighbours 1 N at 1.34 Å, 1 C at 1.35 Å, 1 Ag at 2.19 Å
N ×1; neighbours 1 N at 1.30 Å, 1 C at 1.37 Å, 1 Ag at 2.48 Å
N ×1; neighbours 1 N at 1.30 Å, 1 C at 1.37 Å, 1 Ag at 2.55 Å
N ×1; neighbours 1 C at 1.35 Å, 1 N at 1.35 Å, 1 Ag at 2.18 Å
Volume 75.5 Å³ per formula unit, formation energy 170 kcal/mol

---

AgC2N3
Space group P3_121 (No. 152), 18 atoms in the conventional cell
Cell: a = 3.508 Å, c = 23.298 Å
Ag ×3; neighbours 2 N at 2.08 Å
C ×6; neighbours 2 N at 1.17–1.29 Å
N ×6; neighbours 1 C at 1.17 Å, 1 Ag at 2.08 Å
N ×3; neighbours 2 C at 1.29 Å
Volume 82.8 Å³ per formula unit, formation energy 67 kcal/mol

---

Ag2CN2
Space group P2_1/c (No. 14), 20 atoms in the conventional cell
Cell: a = 7.290 Å, b = 5.988 Å, c = 6.609 Å, β = 102.48 °
Ag ×4; neighbours 4 N at 2.18–2.67 Å
Ag ×2; neighbours 2 N at 2.11 Å
Ag ×2; neighbours 2 N at 2.11 Å
C ×4; neighbours 2 N at 1.20–1.27 Å
N ×4; neighbours 1 C at 1.27 Å, 3 Ag at 2.11–2.21 Å
N ×4; neighbours 1 C at 1.20 Å, 3 Ag at 2.18–2.67 Å
Volume 70.4 Å³ per formula unit, formation energy 54 kcal/mol

---

AgCN
Space group R3m (No. 160), 9 atoms in the conventional cell
Cell: a = 5.925 Å, c = 5.277 Å
Ag ×3; neighbours 1 C at 2.04 Å, 1 N at 2.07 Å
C ×3; neighbours 1 N at 1.16 Å, 1 Ag at 2.04 Å
N ×3; neighbours 1 C at 1.16 Å, 1 Ag at 2.07 Å
Volume 53.5 Å³ per formula unit, formation energy 33 kcal/mol

---

NaAgC2N2
Space group C2/c (No. 15), 24 atoms in the conventional cell
Cell: a = 6.361 Å, b = 3.636 Å, c = 17.729 Å, β = 91.24 °
Na ×4; neighbours 6 N at 2.47–2.51 Å
Ag ×4; neighbours 2 C at 2.05 Å
C ×8; neighbours 1 N at 1.16 Å, 1 Ag at 2.05 Å
N ×8; neighbours 1 C at 1.16 Å, 3 Na at 2.47–2.51 Å
Volume 102.5 Å³ per formula unit, formation energy -2 kcal/mol

---

AgC3N3O2
Space group C2/c (No. 15), 288 atoms in the conventional cell
Cell: a = 29.587 Å, b = 7.802 Å, c = 19.146 Å, β = 115.97 °
Ag ×8; neighbours 3 N at 2.28–2.32 Å, 2 O at 2.66–2.70 Å
Ag ×8; neighbours 3 N at 2.24–2.82 Å, 3 O at 2.43–2.70 Å
Ag ×8; neighbours 2 N at 2.22–2.28 Å, 2 O at 2.28–2.45 Å
Ag ×8; neighbours 2 N at 2.12 Å, 2 O at 2.65–2.74 Å
C ×8; neighbours 1 N at 1.38 Å, 2 C at 1.40 Å
C ×8; neighbours 1 N at 1.15 Å, 1 C at 1.41 Å
C ×8; neighbours 1 N at 1.16 Å, 1 C at 1.41 Å
C ×8; neighbours 1 N at 1.37 Å, 2 C at 1.40 Å
C ×8; neighbours 1 N at 1.16 Å, 1 C at 1.41 Å
C ×8; neighbours 1 N at 1.16 Å, 1 C at 1.40 Å
C ×8; neighbours 1 N at 1.37 Å, 2 C at 1.40 Å
C ×8; neighbours 1 N at 1.16 Å, 1 C at 1.40 Å
C ×8; neighbours 1 N at 1.15 Å, 1 C at 1.40 Å
C ×8; neighbours 1 N at 1.15 Å, 1 C at 1.41 Å
C ×8; neighbours 1 N at 1.15 Å, 1 C at 1.40 Å
C ×8; neighbours 1 N at 1.38 Å, 2 C at 1.40–1.41 Å
N ×8; neighbours 1 C at 1.15 Å, 1 Ag at 2.28 Å
N ×8; neighbours 1 C at 1.16 Å, 1 Ag at 2.22 Å
N ×8; neighbours 1 C at 1.16 Å, 2 Ag at 2.32–2.82 Å
N ×8; neighbours 1 C at 1.15 Å, 1 Ag at 2.30 Å
N ×8; neighbours 2 O at 1.24–1.26 Å, 1 C at 1.37 Å
N ×8; neighbours 1 C at 1.15 Å, 1 Ag at 2.13 Å
N ×8; neighbours 1 C at 1.16 Å, 1 Ag at 2.24 Å
N ×8; neighbours 1 C at 1.15 Å, 1 Ag at 2.12 Å
N ×8; neighbours 2 O at 1.24–1.27 Å, 1 C at 1.37 Å
N ×8; neighbours 1 C at 1.16 Å, 2 Ag at 2.28–2.62 Å
N ×8; neighbours 2 O at 1.24–1.26 Å, 1 C at 1.38 Å
N ×8; neighbours 2 O at 1.23–1.25 Å, 1 C at 1.38 Å
O ×8; neighbours 1 N at 1.24 Å, 1 Ag at 2.70 Å
O ×8; neighbours 1 N at 1.24 Å, 1 Ag at 2.66 Å
O ×8; neighbours 1 N at 1.26 Å, 2 Ag at 2.51–2.74 Å
O ×8; neighbours 1 N at 1.23 Å, 1 Ag at 2.65 Å
O ×8; neighbours 1 N at 1.26 Å, 1 Ag at 2.28 Å
O ×8; neighbours 1 N at 1.25 Å, 1 Ag at 2.43 Å
O ×8; neighbours 1 N at 1.27 Å, 2 Ag at 2.45–2.70 Å
O ×8; neighbours 1 N at 1.24 Å
Volume 124.2 Å³ per formula unit, formation energy 58 kcal/mol